Crystal structures (calculated, machine-learned potential, ±0.03 eV per atom)

### CoO2
Space group C2/m (No. 12), 24 atoms in the conventional cell
Cell: a = 13.306 Å, b = 2.821 Å, c = 9.400 Å, β = 134.84 °
Co ×4 at 0.8338 0.0000 0.1822
Co ×4 at 0.1509 0.5000 0.4841
O ×4 at 0.0424 0.5000 0.7047
O ×4 at 0.8398 0.0000 0.3821
O ×4 at 0.7022 0.5000 0.0483
O ×4 at 0.1548 0.0000 0.3560
Volume 31.3 Å³ per formula unit, formation energy -2.87 eV per formula unit

---

### CoO
Space group P1 (No. 1), 80 atoms in the conventional cell
Cell: a = 8.545 Å, b = 10.452 Å, c = 10.453 Å, α = 80.91 °, β = 89.59 °, γ = 85.14 °
Co: neighbours 2 to 6 O at 1.80–2.43 Å, 0 to 1 Co at 2.47–2.59 Å
O: neighbours 3 to 6 Co at 1.80–2.43 Å
Volume 23.0 Å³ per formula unit, formation energy -1.99 eV per formula unit

---

### CoO2
Space group Cm (No. 8), 96 atoms in the conventional cell
Cell: a = 9.645 Å, b = 5.595 Å, c = 18.503 Å, β = 100.57 °
Co ×4 at 0.8786 0.7431 0.8749
Co ×2 at 0.2476 0.5000 0.7451
Co ×2 at 0.1499 0.5000 0.4657
Co ×4 at 0.6219 0.2488 0.6227
Co ×2 at 0.5986 0.5000 0.7789
Co ×2 at 0.4043 0.5000 0.2190
Co ×4 at 0.3737 0.7503 0.3757
Co ×2 at 0.8466 0.5000 0.5342
Co ×4 at 0.6315 0.2552 0.1281
Co ×2 at 0.0974 0.5000 0.2836
Co ×2 at 0.5012 0.0000 0.9977
Co ×2 at 0.3513 0.5000 0.0290
O ×4 at 0.5441 0.7714 0.9376
O ×2 at 0.9287 0.5000 0.8221
O ×2 at 0.8289 0.5000 0.9337
O ×2 at 0.4262 0.5000 0.8136
O ×4 at 0.7880 0.7694 0.6855
O ×4 at 0.7020 0.7611 0.8101
O ×2 at 0.1784 0.5000 0.5670
O ×2 at 0.8226 0.0000 0.9302
O ×2 at 0.5757 0.0000 0.6818
O ×4 at 0.5483 0.2426 0.4335
O ×2 at 0.6812 0.5000 0.5694
O ×4 at 0.4463 0.2435 0.5664
O ×2 at 0.4324 0.5000 0.3208
O ×2 at 0.5654 0.5000 0.6789
O ×2 at 0.3199 0.5000 0.4324
O ×2 at 0.4281 0.0000 0.3189
O ×4 at 0.3053 0.7440 0.1854
O ×4 at 0.6988 0.2416 0.3175
O ×2 at 0.1840 0.0000 0.0763
O ×2 at 0.8160 0.5000 0.4312
O ×2 at 0.5711 0.5000 0.1826
O ×2 at 0.1786 0.5000 0.0664
O ×4 at 0.9564 0.2598 0.0625
O ×2 at 0.0727 0.5000 0.1824
Volume 30.7 Å³ per formula unit, formation energy -2.32 eV per formula unit

---

### Co23O32
Space group I-42m (No. 121), 110 atoms in the conventional cell
Cell: a = 8.030 Å, c = 16.057 Å
Co ×16 at 0.6251 0.1276 0.9374
Co ×8 at 0.8755 0.1245 0.8127
Co ×2 at 0.0000 0.0000 0.0000
Co ×8 at 0.8744 0.8744 0.6866
Co ×4 at 0.0000 0.5000 0.7500
Co ×8 at 0.7472 0.7472 0.8764
O ×16 at 0.6391 0.1382 0.8192
O ×8 at 0.8889 0.1111 0.6946
O ×8 at 0.8879 0.8879 0.8070
O ×16 at 0.6109 0.1124 0.0555
O ×8 at 0.1408 0.1408 0.5706
O ×8 at 0.3614 0.3614 0.5692
Volume 517.7 Å³ per formula unit, formation energy -72.38 eV per formula unit